# Polymorphs of AlPS4 (computed, ±7 meV/atom)

A) P-42c, 143.9 Å³ per formula unit, relative energy 0 meV/atom
   Al: 4 S at 2.25 Å
   P: 4 S at 2.05 Å
   S: 1 P at 2.05 Å, 1 Al at 2.25 Å
B) Cc, 143.9 Å³ per formula unit, relative energy 0 meV/atom
   Al: 4 S at 2.25 Å
   P: 4 S at 2.05 Å
   S: 1 P at 2.05 Å, 1 Al at 2.25 Å
   S: 1 P at 2.05 Å, 1 Al at 2.25 Å
   S: 1 P at 2.05 Å, 1 Al at 2.25 Å
   S: 1 P at 2.05 Å, 1 Al at 2.26 Å
C) I222, 145.9 Å³ per formula unit, relative energy 6 meV/atom
   Al: 4 S at 2.25 Å
   P: 4 S at 2.05 Å
   S: 1 P at 2.05 Å, 1 Al at 2.25 Å
D) P222, 151.7 Å³ per formula unit, relative energy 20 meV/atom
   Al: 4 S at 2.24 Å
   Al: 4 S at 2.24 Å
   P: 4 S at 2.05 Å
   P: 4 S at 2.05 Å
   S: 1 P at 2.05 Å, 1 Al at 2.24 Å
   S: 1 P at 2.05 Å, 1 Al at 2.24 Å

* * *

# Polymorphs of AlSO10 (±8 kJ/mol)

a) P2_1/c, 167.6 Å³ per formula unit, energy above the lowest 0.0 kJ/mol; a = 6.935 Å, b = 9.433 Å, c = 11.942 Å, β = 120.9 °
   Al: 5 O at 1.76–1.91 Å
   S: 4 O at 1.41–1.51 Å
   O: 0 to 1 O at 1.21–1.32 Å, 0 to 1 Al at 1.76–1.91 Å, 0 to 1 S at 1.41–1.51 Å

b) P2_1/c, 181.5 Å³ per formula unit, energy above the lowest 160.6 kJ/mol; a = 7.683 Å, b = 10.958 Å, c = 9.922 Å, β = 119.7 °
   Al: 5 O at 1.74–2.17 Å
   S: 4 O at 1.42–1.62 Å
   O: 0 to 2 Al at 1.74–2.17 Å, 0 to 1 O at 1.20–1.47 Å, 0 to 1 S at 1.42–1.62 Å